## Crystal structures (calculated, machine-learned potential, ±0.03 eV/atom)

### Na3Zn3YS6O24
Space group P1 (No. 1), 111 atoms in the conventional cell
Cell: a = 8.690 Å, b = 8.707 Å, c = 22.172 Å, α = 89.91 °, β = 89.82 °, γ = 60.11 °
Na: neighbours 6 to 9 O at 2.29–3.03 Å
Y: neighbours 6 O at 2.15–2.26 Å
Zn: neighbours 5 to 6 O at 1.96–2.26 Å
S: neighbours 4 O at 1.45–1.49 Å
O: neighbours 1 S at 1.45–1.49 Å, 0 to 1 Zn at 1.96–2.26 Å, 0 to 3 Na at 2.29–3.03 Å, 0 to 1 Y at 2.15–2.26 Å
Volume 484.8 Å³ per formula unit, formation energy -1.975 eV/atom

---

### NaZnYS3O12
Space group R3c (No. 161), 108 atoms in the conventional cell
Cell: a = 8.815 Å, c = 22.647 Å
Na ×6 at 0.3333 0.6667 0.1616; neighbours 6 O at 2.36–2.65 Å
Y ×6 at 0.3333 0.6667 0.3112; neighbours 6 O at 2.17–2.23 Å
Zn ×6 at 0.3333 0.6667 0.0175; neighbours 6 O at 2.09–2.14 Å
S ×18 at 0.3060 0.0172 0.2513; neighbours 4 O at 1.46–1.48 Å
O ×18 at 0.2121 0.0150 0.3046; neighbours 1 S at 1.46 Å, 1 Zn at 2.09 Å
O ×18 at 0.4662 0.3398 0.0313; neighbours 1 S at 1.47 Å, 1 Y at 2.17 Å
O ×18 at 0.3659 0.5100 0.0830; neighbours 1 S at 1.46 Å, 1 Zn at 2.14 Å, 1 Na at 2.36 Å
O ×18 at 0.3301 0.8623 0.2496; neighbours 1 S at 1.48 Å, 1 Y at 2.23 Å, 1 Na at 2.65 Å
Volume 254.0 Å³ per formula unit, formation energy -2.115 eV/atom

---

### Na2ZnS2O8
Space group P2/c (No. 13), 104 atoms in the conventional cell
Cell: a = 8.608 Å, b = 10.289 Å, c = 17.202 Å, β = 119.09 °
Na ×2 at 0.0000 0.9896 0.2500; neighbours 6 O at 2.32–2.84 Å
Na ×4 at 0.6793 0.3995 0.4838; neighbours 6 O at 2.22–2.69 Å
Na ×2 at 0.5000 0.5761 0.7500; neighbours 8 O at 2.35–2.81 Å
Na ×4 at 0.2178 0.1025 0.5218; neighbours 7 O at 2.25–2.88 Å
Na ×2 at 0.5000 0.8416 0.2500; neighbours 6 O at 2.36–2.62 Å
Na ×2 at 0.0000 0.6522 0.2500; neighbours 6 O at 2.29–2.83 Å
Zn ×4 at 0.4451 0.8744 0.8749; neighbours 5 O at 1.98–2.10 Å
Zn ×4 at 0.0378 0.3812 0.1225; neighbours 5 O at 2.01–2.14 Å
S ×4 at 0.6668 0.1311 0.5893; neighbours 4 O at 1.45–1.51 Å
S ×4 at 0.2215 0.8891 0.6577; neighbours 4 O at 1.44–1.49 Å
S ×4 at 0.1586 0.6300 0.0951; neighbours 4 O at 1.45–1.50 Å
S ×4 at 0.2695 0.3934 0.3413; neighbours 4 O at 1.44–1.49 Å
O ×4 at 0.7707 0.7339 0.3399; neighbours 1 S at 1.45 Å, 2 Na at 2.36–2.88 Å
O ×4 at 0.5823 0.6860 0.6556; neighbours 1 S at 1.49 Å, 1 Zn at 1.99 Å, 2 Na at 2.35–2.52 Å
O ×4 at 0.5205 0.8439 0.1072; neighbours 1 S at 1.46 Å, 2 Na at 2.35–2.55 Å
O ×4 at 0.2847 0.4785 0.6172; neighbours 1 S at 1.47 Å, 2 Na at 2.28–2.36 Å
O ×4 at 0.1102 0.3171 0.5061; neighbours 1 S at 1.48 Å, 1 Zn at 2.05 Å, 1 Na at 2.36 Å
O ×4 at 0.3711 0.8143 0.4980; neighbours 1 S at 1.49 Å, 1 Zn at 2.07 Å, 1 Na at 2.29 Å
O ×4 at 0.8538 0.6965 0.6487; neighbours 1 S at 1.48 Å, 1 Zn at 2.01 Å
O ×4 at 0.8203 0.5412 0.7460; neighbours 1 S at 1.48 Å, 1 Zn at 2.14 Å, 2 Na at 2.50–2.81 Å
O ×4 at 0.6859 0.0137 0.0831; neighbours 1 S at 1.51 Å, 1 Zn at 1.98 Å, 2 Na at 2.50–2.84 Å
O ×4 at 0.0065 0.5731 0.4094; neighbours 1 S at 1.50 Å, 1 Zn at 2.04 Å, 2 Na at 2.44–2.83 Å
O ×4 at 0.2428 0.9192 0.7463; neighbours 1 S at 1.48 Å, 1 Zn at 2.10 Å, 1 Na at 2.32 Å
O ×4 at 0.7666 0.7466 0.8517; neighbours 1 S at 1.48 Å, 1 Zn at 2.01 Å, 1 Na at 2.74 Å
O ×4 at 0.0560 0.0573 0.0898; neighbours 1 S at 1.44 Å, 2 Na at 2.25–2.76 Å
O ×4 at 0.3717 0.0495 0.1515; neighbours 1 S at 1.49 Å, 1 Zn at 2.00 Å, 2 Na at 2.51–2.62 Å
O ×4 at 0.1657 0.8176 0.3414; neighbours 1 S at 1.45 Å, 2 Na at 2.29–2.34 Å
O ×4 at 0.3433 0.5112 0.9116; neighbours 1 S at 1.44 Å, 2 Na at 2.22–2.69 Å
Volume 166.4 Å³ per formula unit, formation energy -1.923 eV/atom

---

### Na2Zn5Zr3S12O48
Space group P1 (No. 1), 210 atoms in the conventional cell
Cell: a = 8.647 Å, b = 14.984 Å, c = 22.112 Å, α = 90.00 °, β = 89.95 °, γ = 89.96 °
Na: neighbours 6 O at 2.30–2.73 Å
Zr: neighbours 6 O at 1.99–2.13 Å
Zn: neighbours 6 O at 1.98–2.19 Å
S: neighbours 4 O at 1.43–1.53 Å
O: neighbours 1 S at 1.43–1.53 Å, 0 to 1 Zn at 1.98–2.19 Å, 0 to 1 Zr at 1.99–2.13 Å, 0 to 1 Na at 2.30–2.73 Å
Volume 955.0 Å³ per formula unit, formation energy -1.957 eV/atom